Mixtures of solids and their lowest-energy products at 0 K (computed)

Sm2O3 + Nb: no products of lower energy found

Al2Te3 + 2 Sc = 2 Al + Sc2Te3
Formation energies (kJ/mol): Al2Te3 -272.8; Sc 0.0; Al 0.0; Sc2Te3 -690.5.
ΔE = 2×(0.0) + 1×(-690.5) − 1×(-272.8) − 2×(0.0) ≈ -418 ± 30 kJ/mol